# Crystal structures (calculated, machine-learned potential, ±0.03 eV per atom)

CuCrS2
Space group R-3m (No. 166), 12 atoms in the conventional cell
Cell: a = 3.468 Å, c = 17.389 Å
Cr ×3 at 0.6667 0.3333 0.3333
Cu ×3 at 0.3333 0.6667 0.1667
S ×6 at 0.3333 0.6667 0.4114
Volume 60.4 Å³ per formula unit, formation energy -2.51 eV per formula unit

CuCr2S4
Space group P-1 (No. 2), 7 atoms in the conventional cell
Cell: a = 3.466 Å, b = 5.861 Å, c = 6.455 Å, α = 63.17 °, β = 77.52 °, γ = 87.86 °
Cr ×2 at 0.2453 0.2582 0.5201
Cu ×1 at 0.5000 0.5000 0.0000
S ×2 at 0.6446 0.2960 0.7551
S ×2 at 0.1605 0.8009 0.7196
Volume 114.0 Å³ per formula unit, formation energy -4.95 eV per formula unit

Cu2Cr3SbS8
Space group R-3m (No. 166), 42 atoms in the conventional cell
Cell: a = 6.994 Å, c = 17.566 Å
Cr ×9 at 0.3333 0.1667 0.1667
Cu ×6 at 0.3333 0.6667 0.2983
Sb ×3 at 0.6667 0.3333 0.3333
S ×6 at 0.6667 0.3333 0.0935
S ×18 at 0.9888 0.4944 0.2438
Volume 248.0 Å³ per formula unit, formation energy -10.02 eV per formula unit


# Crystal structures (±0.7 kcal/mol per atom)

### CuCr2Se2S2
Space group F-43m (No. 216), 56 atoms in the conventional cell
Cell: a = 10.044 Å
Cr ×16 at 0.3818 0.3818 0.8818; neighbours 3 S at 2.37 Å, 3 Se at 2.50 Å
Cu ×4 at 0.7500 0.7500 0.2500; neighbours 4 S at 2.29 Å
Cu ×4 at 0.0000 0.5000 0.0000; neighbours 4 Se at 2.32 Å
Se ×16 at 0.1334 0.6334 0.1334; neighbours 1 Cu at 2.32 Å, 3 Cr at 2.50 Å
S ×16 at 0.6183 0.6183 0.1183; neighbours 1 Cu at 2.29 Å, 3 Cr at 2.37 Å
Volume 126.7 Å³ per formula unit, formation energy -112 kcal/mol

### CuCrSnS4
Space group Imma (No. 74), 28 atoms in the conventional cell
Cell: a = 7.086 Å, b = 7.259 Å, c = 10.118 Å
Cr ×4 at 0.2500 0.2500 0.2500; neighbours 6 S at 2.41 Å
Cu ×4 at 0.5000 0.2500 0.6359; neighbours 4 S at 2.30–2.32 Å
Sn ×4 at 0.5000 0.5000 0.0000; neighbours 6 S at 2.52–2.54 Å
S ×8 at 0.7500 0.2500 0.4886; neighbours 1 Cu at 2.32 Å, 1 Cr at 2.41 Å, 2 Sn at 2.54 Å
S ×8 at 0.0000 0.4777 0.2517; neighbours 1 Cu at 2.30 Å, 2 Cr at 2.42 Å, 1 Sn at 2.52 Å
Volume 130.1 Å³ per formula unit, formation energy -115 kcal/mol

### Cu2Cr3TaS8
Space group Pm (No. 6), 14 atoms in the conventional cell
Cell: a = 5.929 Å, b = 3.425 Å, c = 12.384 Å, β = 100.24 °
Ta ×1 at 0.7871 0.0000 0.2493; neighbours 6 S at 2.33–2.55 Å
Cr ×1 at 0.7298 0.5000 0.7586; neighbours 6 S at 2.35–2.46 Å
Cr ×1 at 0.2446 0.5000 0.2485; neighbours 6 S at 2.37–2.44 Å
Cr ×1 at 0.2585 0.0000 0.7427; neighbours 6 S at 2.35–2.46 Å
Cu ×1 at 0.3103 0.0000 0.9621; neighbours 4 S at 2.20–2.34 Å
Cu ×1 at 0.6759 0.5000 0.5400; neighbours 4 S at 2.20–2.33 Å
S ×1 at 0.6189 0.0000 0.8680; neighbours 1 Cu at 2.34 Å, 3 Cr at 2.35–2.41 Å
S ×1 at 0.3774 0.0000 0.1430; neighbours 1 Cu at 2.20 Å, 2 Cr at 2.37 Å, 1 Ta at 2.55 Å
S ×1 at 0.6210 0.5000 0.3593; neighbours 1 Cu at 2.20 Å, 1 Cr at 2.40 Å, 2 Ta at 2.50 Å
S ×1 at 0.3688 0.5000 0.6330; neighbours 1 Cu at 2.32 Å, 3 Cr at 2.35–2.41 Å
S ×1 at 0.1162 0.5000 0.8563; neighbours 2 Cu at 2.33 Å, 3 Cr at 2.39–2.46 Å
S ×1 at 0.8823 0.5000 0.1246; neighbours 1 Cr at 2.41 Å, 2 Ta at 2.44 Å
S ×1 at 0.1370 0.0000 0.3702; neighbours 1 Ta at 2.33 Å, 2 Cr at 2.44 Å
S ×1 at 0.8722 0.0000 0.6444; neighbours 2 Cu at 2.33 Å, 3 Cr at 2.40–2.46 Å
Volume 247.5 Å³ per formula unit, formation energy -264 kcal/mol